## Relaxed crystal structure (computed, ±3 kJ/mol per atom)

### WBr5
Space group C2/m (No. 12), 72 atoms in the conventional cell
Cell: a = 18.867 Å, b = 18.438 Å, c = 5.967 Å, β = 90.35 °
W ×8 at 0.3333 0.1086 0.5142; neighbours 6 Br at 2.41–2.66 Å
W ×4 at 0.5000 0.6087 0.0000; neighbours 6 Br at 2.41–2.66 Å
Br ×8 at 0.4378 0.0961 0.7476; neighbours 1 W at 2.42 Å
Br ×8 at 0.3876 0.1959 0.2669; neighbours 1 W at 2.41 Å
Br ×4 at 0.0534 0.0000 0.2410; neighbours 2 W at 2.66 Å
Br ×8 at 0.5545 0.3038 0.2471; neighbours 1 W at 2.41 Å
Br ×8 at 0.1044 0.9043 0.7707; neighbours 1 W at 2.42 Å
Br ×4 at 0.2799 0.0000 0.7530; neighbours 2 W at 2.66 Å
Br ×8 at 0.2788 0.8037 0.7588; neighbours 1 W at 2.41 Å
Br ×8 at 0.2289 0.9042 0.2806; neighbours 1 W at 2.42 Å
Br ×4 at 0.3868 0.0000 0.2758; neighbours 2 W at 2.66 Å
Volume 173.0 Å³ per formula unit, formation energy -273 kJ/mol


## Relaxed crystal structures (±0.03 eV/atom)

W3Br7
Space group P-1 (No. 2), 80 atoms in the conventional cell
Cell: a = 13.211 Å, b = 13.228 Å, c = 13.244 Å, α = 90.14 °, β = 90.22 °, γ = 90.01 °
W ×2 at 0.6312 0.5351 0.0272; neighbours 5 Br at 2.52–2.65 Å, 4 W at 2.64 Å
W ×2 at 0.5352 0.4722 0.8630; neighbours 5 Br at 2.52–2.62 Å, 4 W at 2.64–2.71 Å
W ×2 at 0.4701 0.6373 0.9646; neighbours 5 Br at 2.52–2.61 Å, 4 W at 2.65–2.71 Å
W ×2 at 0.0300 0.6365 0.5358; neighbours 5 Br at 2.52–2.62 Å, 4 W at 2.64–2.71 Å
W ×2 at 0.5351 0.0265 0.6311; neighbours 5 Br at 2.52–2.65 Å, 4 W at 2.64–2.65 Å
W ×2 at 0.0268 0.8689 0.9648; neighbours 5 Br at 2.52–2.65 Å, 4 W at 2.64 Å
W ×2 at 0.9650 0.4719 0.6377; neighbours 5 Br at 2.52–2.61 Å, 4 W at 2.65–2.71 Å
W ×2 at 0.9639 0.0294 0.8634; neighbours 5 Br at 2.52–2.62 Å, 4 W at 2.64–2.71 Å
W ×2 at 0.4713 0.8621 0.5350; neighbours 5 Br at 2.52–2.61 Å, 4 W at 2.65–2.71 Å
W ×2 at 0.6365 0.9640 0.4709; neighbours 5 Br at 2.52–2.62 Å, 4 W at 2.64–2.71 Å
W ×2 at 0.8624 0.9645 0.0281; neighbours 5 Br at 2.52–2.61 Å, 4 W at 2.65–2.71 Å
W ×2 at 0.8688 0.5352 0.4734; neighbours 5 Br at 2.52–2.65 Å, 4 W at 2.64–2.65 Å
Br ×2 at 0.6362 0.6422 0.8584; neighbours 3 W at 2.61–2.65 Å
Br ×2 at 0.8643 0.6417 0.6432; neighbours 3 W at 2.61–2.65 Å
Br ×2 at 0.6411 0.8563 0.6364; neighbours 3 W at 2.61–2.65 Å
Br ×2 at 0.8564 0.8634 0.8585; neighbours 3 W at 2.61–2.65 Å
Br ×2 at 0.6923 0.3738 0.9276; neighbours 3 W at 2.59–2.63 Å
Br ×2 at 0.3757 0.5714 0.8060; neighbours 3 W at 2.59–2.62 Å
Br ×2 at 0.5660 0.6950 0.1257; neighbours 3 W at 2.59–2.63 Å
Br ×2 at 0.9339 0.6946 0.3748; neighbours 3 W at 2.58–2.63 Å
Br ×2 at 0.3735 0.9273 0.6911; neighbours 3 W at 2.59–2.63 Å
Br ×2 at 0.9277 0.8080 0.1258; neighbours 3 W at 2.59–2.63 Å
Br ×2 at 0.1247 0.5707 0.6944; neighbours 3 W at 2.59–2.63 Å
Br ×2 at 0.1251 0.9338 0.8055; neighbours 3 W at 2.58–2.63 Å
Br ×2 at 0.5701 0.8053 0.3762; neighbours 3 W at 2.59–2.62 Å
Br ×2 at 0.6950 0.1252 0.5670; neighbours 3 W at 2.58–2.63 Å
Br ×2 at 0.8052 0.1235 0.9292; neighbours 3 W at 2.59–2.62 Å
Br ×2 at 0.8078 0.3743 0.5728; neighbours 3 W at 2.59–2.63 Å
Br ×2 at 0.8122 0.5811 0.0660; neighbours 1 W at 2.52 Å
Br ×2 at 0.5798 0.4346 0.6819; neighbours 1 W at 2.52 Å
Br ×2 at 0.4300 0.8181 0.9199; neighbours 1 W at 2.52 Å
Br ×2 at 0.0704 0.8172 0.5812; neighbours 1 W at 2.52 Å
Br ×2 at 0.5818 0.0636 0.8119; neighbours 1 W at 2.52 Å
Br ×2 at 0.0646 0.6882 0.9182; neighbours 1 W at 2.52 Å
Br ×2 at 0.9208 0.4340 0.8188; neighbours 1 W at 2.52 Å
Br ×2 at 0.9182 0.0685 0.6827; neighbours 1 W at 2.52 Å
Br ×2 at 0.4327 0.6811 0.5796; neighbours 1 W at 2.52 Å
Br ×2 at 0.8173 0.9180 0.4316; neighbours 1 W at 2.52 Å
Br ×2 at 0.6812 0.9192 0.0663; neighbours 1 W at 2.52 Å
Br ×2 at 0.6880 0.5821 0.4356; neighbours 1 W at 2.52 Å
Volume 289.3 Å³ per formula unit, formation energy -0.472 eV/atom

YBr3
Space group P6_3/mmc (No. 194), 8 atoms in the conventional cell
Cell: a = 9.652 Å, c = 3.724 Å
Y ×2 at 0.3333 0.6667 0.7500; neighbours 6 Br at 2.80 Å
Br ×6 at 0.2081 0.4162 0.2500; neighbours 2 Y at 2.80 Å
Volume 150.2 Å³ per formula unit, formation energy -2.064 eV/atom
Same arrangement of atoms: CeI3, NdI3